# Crystal structures (computed, ±0.05 eV per atom)

### Y4US7
Space group Cm (No. 8), 24 atoms in the conventional cell
Cell: a = 12.836 Å, b = 3.786 Å, c = 11.576 Å, β = 104.60 °
Y ×2; neighbours 7 S at 2.73–2.92 Å
Y ×2; neighbours 7 S at 2.73–2.93 Å
Y ×2; neighbours 6 S at 2.66–2.81 Å
Y ×2; neighbours 6 S at 2.66–2.74 Å
U ×2; neighbours 6 S at 2.72–2.85 Å
S ×2; neighbours 3 Y at 2.66–2.73 Å, 1 U at 2.73 Å
S ×2; neighbours 4 Y at 2.66–2.73 Å
S ×2; neighbours 4 Y at 2.75–2.90 Å, 1 U at 2.85 Å
S ×2; neighbours 2 U at 2.80 Å, 3 Y at 2.81–2.88 Å
S ×2; neighbours 2 Y at 2.66 Å, 2 U at 2.72 Å
S ×2; neighbours 5 Y at 2.73–2.93 Å
S ×2; neighbours 5 Y at 2.74–2.92 Å
Volume 272.2 Å³ per formula unit, formation energy -27.30 eV per formula unit

### Pt5SiSb
Space group P4/mmm (No. 123), 7 atoms in the conventional cell
Cell: a = 3.891 Å, c = 7.493 Å
Si ×1; neighbours 12 Pt at 2.71–2.75 Å
Sb ×1; neighbours 8 Pt at 2.69 Å
Pt ×1; neighbours 8 Pt at 2.71 Å, 4 Si at 2.75 Å
Pt ×4; neighbours 2 Sb at 2.69 Å, 6 Pt at 2.71–2.75 Å, 2 Si at 2.71 Å
Volume 113.4 Å³ per formula unit, formation energy -1.69 eV per formula unit

### MnV4O12
Space group C2 (No. 5), 34 atoms in the conventional cell
Cell: a = 9.735 Å, b = 8.485 Å, c = 5.889 Å, β = 110.03 °
Mn ×2; neighbours 6 O at 1.86–1.91 Å
V ×4; neighbours 4 O at 1.59–1.82 Å
V ×4; neighbours 4 O at 1.68–1.75 Å
O ×4; neighbours 1 V at 1.71 Å, 1 Mn at 1.86 Å
O ×4; neighbours 1 V at 1.59 Å
O ×4; neighbours 1 V at 1.68 Å, 1 Mn at 1.91 Å
O ×4; neighbours 2 V at 1.75–1.81 Å
O ×4; neighbours 2 V at 1.73–1.82 Å
O ×4; neighbours 1 V at 1.70 Å, 1 Mn at 1.88 Å
Volume 228.5 Å³ per formula unit, formation energy -36.45 eV per formula unit